Crystal structure (computed, ±0.03 eV/atom)

### NaCa3C2O7F3
Space group P3_221 (No. 154), 48 atoms in the conventional cell
Cell: a = 6.636 Å, c = 15.136 Å
Na ×3 at 0.2849 0.0000 0.1667; neighbours 2 F at 2.26 Å, 6 O at 2.40–2.64 Å
Ca ×3 at 0.3828 0.3828 0.0000; neighbours 3 F at 2.25–2.27 Å, 6 O at 2.52–2.66 Å
Ca ×6 at 0.6218 0.9974 0.9960; neighbours 3 F at 2.23–2.40 Å, 6 O at 2.46–2.82 Å
C ×6 at 0.7568 0.4250 0.1689; neighbours 3 O at 1.28 Å
O ×6 at 0.6809 0.3154 0.0952; neighbours 1 C at 1.29 Å, 3 Ca at 2.46–2.66 Å, 1 Na at 2.64 Å
O ×6 at 0.6640 0.3226 0.2423; neighbours 1 C at 1.29 Å, 3 Ca at 2.47–2.52 Å, 1 Na at 2.61 Å
O ×6 at 0.9261 0.6342 0.1693; neighbours 1 C at 1.28 Å, 1 Na at 2.40 Å, 2 Ca at 2.54 Å
O ×3 at 0.0000 0.7937 0.8333; neighbours 2 Ca at 2.82 Å
F ×6 at 0.2672 0.0036 0.0174; neighbours 3 Ca at 2.25–2.40 Å, 1 Na at 2.26 Å
F ×3 at 0.7252 0.7252 0.0000; neighbours 3 Ca at 2.23–2.27 Å
Volume 192.4 Å³ per formula unit, formation energy -2.583 eV/atom


Crystal structure (±1.2 kcal/mol per atom)

Mg2HgSn
Space group Fm-3m (No. 225), 16 atoms in the conventional cell
Cell: a = 7.054 Å
Mg ×8 at 0.7500 0.7500 0.2500; neighbours 4 Hg at 3.05 Å, 4 Sn at 3.05 Å
Sn ×4 at 0.5000 0.5000 0.0000; neighbours 8 Mg at 3.05 Å
Hg ×4 at 0.5000 0.0000 0.0000; neighbours 8 Mg at 3.05 Å
Volume 87.8 Å³ per formula unit, formation energy −18 kcal/mol